## Lowest-energy products of mixtures of solids, 0 K (calculated)

4 PdSe + 2 Pu → Pd4Se + Pu2Se3
Formation energies (eV): PdSe -0.776; Pu 0.000; Pd4Se -0.977; Pu2Se3 -9.859.
ΔE = 1×(-0.977) + 1×(-9.859) − 4×(-0.776) − 2×(0.000) ≈ -7.73 ± 0.4 eV

3 TlI + Pm → 3 Tl + PmI3
Formation energies (eV): TlI -1.28; Pm 0.00; Tl 0.00; PmI3 -6.23.
ΔE = 3×(0.00) + 1×(-6.23) − 3×(-1.28) − 1×(0.00) = -2.39 ± 0.14 eV

CaI2 + HfI4: no products of lower energy found

SiSe2 + Ho2Se3: no products of lower energy found

Tc2O7 + 3 MoO2 → 3 MoO3 + 2 TcO2
Formation energies (eV): Tc2O7 -10.980; MoO2 -6.094; MoO3 -7.804; TcO2 -4.647.
ΔE = 3×(-7.804) + 2×(-4.647) − 1×(-10.980) − 3×(-6.094) ≈ -3.44 ± 0.3 eV

Lu2Se3 + Cd: no products of lower energy found

* * *

2 PdSe + 2 Sn = Pd2Sn + SnSe2   -165 ± 20 kJ/mol
2 TiO2 + Ho2O3 = Ho2Ti2O7   -101 ± 18 kJ/mol
AcI3 + Pb: no products of lower energy found
TbF3 + TcF4: no products of lower energy found

* * *

3 PdSe + 2 Nd ⟶ 3 Pd + Nd2Se3
Formation energies (eV): PdSe −0.776; Nd 0.000; Pd 0.000; Nd2Se3 −11.027.
ΔE = 3×(0.000) + 1×(−11.027) − 3×(−0.776) − 2×(0.000) ≈ −8.70 ± 0.3 eV

3 Hg2Cl2 + 2 Lu ⟶ 6 Hg + 2 LuCl3
Formation energies (eV): Hg2Cl2 −2.727; Lu 0.000; Hg 0.000; LuCl3 −9.879.
ΔE = 6×(0.000) + 2×(−9.879) − 3×(−2.727) − 2×(0.000) ≈ −11.58 ± 0.3 eV

SrF2 + Zn: no products of lower energy found

Er2Te3 + Cd: no products of lower energy found

* * *

## Crystal structures (±1.5 kcal/mol per atom)

### PdSe2Cl6
Space group C2/c (No. 15), 36 atoms in the conventional cell
Cell: a = 16.324 Å, b = 8.316 Å, c = 6.985 Å, β = 99.62 °
Pd ×4 at 0.5000 0.6730 0.7500
Se ×8 at 0.3932 0.6800 0.9479
Cl ×8 at 0.3917 0.9390 0.9761
Cl ×8 at 0.2765 0.6503 0.7575
Cl ×8 at 0.0815 0.8271 0.5520
Volume 233.7 Å³ per formula unit, formation energy -96 kcal/mol

---

### RbGdS2
Space group R-3m (No. 166), 12 atoms in the conventional cell
Cell: a = 4.074 Å, c = 22.756 Å
Rb ×3 at 0.0000 0.0000 0.0000
Gd ×3 at 0.3333 0.6667 0.1667
S ×6 at 0.0000 0.0000 0.2321
Volume 109.0 Å³ per formula unit, formation energy -196 kcal/mol
Same arrangement of atoms: CsLaS2, RbGdO2, SrHfN2, Sr2NCl

---

### CeMo12N2O54
Space group P1 (No. 1), 69 atoms in the conventional cell
Cell: a = 10.023 Å, b = 10.086 Å, c = 10.100 Å, α = 84.50 °, β = 84.61 °, γ = 84.14 °
Ce: neighbours 12 O at 2.41–2.64 Å
Mo: neighbours 6 O at 1.68–2.35 Å
O: neighbours 0 to 3 Mo at 1.68–2.35 Å, 0 to 1 Ce at 2.41–2.64 Å, 0 to 1 O at 1.17–1.47 Å
Volume 1007.4 Å³ per formula unit, formation energy -1947 kcal/mol

---

### Ca3Sn4S11
Space group P1 (No. 1), 36 atoms in the conventional cell
Cell: a = 8.987 Å, b = 10.121 Å, c = 10.342 Å, α = 101.52 °, β = 93.43 °, γ = 106.12 °
Ca ×1 at 0.7048 0.8404 0.9750
Ca ×1 at 0.2975 0.1749 0.0212
Ca ×1 at 0.1295 0.7535 0.8470
Ca ×1 at 0.9239 0.2820 0.2227
Ca ×1 at 0.7130 0.4210 0.5567
Ca ×1 at 0.2766 0.6057 0.4579
Sn ×1 at 0.2130 0.1026 0.3725
Sn ×1 at 0.8002 0.8736 0.6282
Sn ×1 at 0.1003 0.2246 0.7191
Sn ×1 at 0.8485 0.7471 0.2738
Sn ×1 at 0.5528 0.9433 0.3459
Sn ×1 at 0.4473 0.0731 0.6788
Sn ×1 at 0.3313 0.5580 0.0829
Sn ×1 at 0.6799 0.4145 0.8726
S ×1 at 0.4122 0.8101 0.1020
S ×1 at 0.5760 0.1719 0.9135
S ×1 at 0.0581 0.9358 0.0590
S ×1 at 0.9643 0.0806 0.9848
S ×1 at 0.8162 0.6834 0.7456
S ×1 at 0.2657 0.4024 0.2330
S ×1 at 0.2998 0.8932 0.4405
S ×1 at 0.6770 0.1271 0.5603
S ×1 at 0.4616 0.1293 0.2442
S ×1 at 0.5373 0.8668 0.7444
S ×1 at 0.0675 0.5929 0.0450
S ×1 at 0.9293 0.3850 0.9811
S ×1 at 0.3784 0.6683 0.7245
S ×1 at 0.6318 0.3219 0.2856
S ×1 at 0.6470 0.5914 0.0764
S ×1 at 0.3319 0.3946 0.8807
S ×1 at 0.7971 0.9877 0.2517
S ×1 at 0.1908 0.0025 0.7531
S ×1 at 0.3648 0.2673 0.5892
S ×1 at 0.6021 0.7251 0.4124
S ×1 at 0.9604 0.5515 0.4106
S ×1 at 0.0122 0.3971 0.5083
Volume 439.4 Å³ per formula unit, formation energy -396 kcal/mol

---

### BaZnY2O5
Space group Pnma (No. 62), 36 atoms in the conventional cell
Cell: a = 12.285 Å, b = 5.687 Å, c = 7.042 Å
Ba ×4 at 0.8998 0.2500 0.0773
Y ×4 at 0.0742 0.2500 0.6007
Y ×4 at 0.2921 0.2500 0.8793
Zn ×4 at 0.6503 0.2500 0.3095
O ×4 at 0.1006 0.2500 0.9251
O ×8 at 0.7753 0.0013 0.3586
O ×8 at 0.5655 0.4973 0.1662
Volume 123.0 Å³ per formula unit, formation energy -683 kcal/mol

---

### PuUN2
Space group R-3m (No. 166), 12 atoms in the conventional cell
Cell: a = 3.464 Å, c = 16.950 Å
Pu ×3 at 0.3333 0.6667 0.6667
U ×3 at 0.6667 0.3333 0.8333
N ×6 at 0.3333 0.6667 0.9117
Volume 58.7 Å³ per formula unit, formation energy -143 kcal/mol
Same arrangement of atoms: Ba2PCl, ZnNiO2, NaSbSe2, PrNdO2

* * *

## Lowest-energy products of mixtures of solids, 0 K

3 PdSe2 + 4 Gd ⟶ 3 Pd + 2 Gd2Se3   −432 ± 11 kcal/mol
3 PtS + 2 Pm ⟶ 3 Pt + Pm2S3   −215 ± 6 kcal/mol
EuI2 + Ac: no products of lower energy found

* * *

2 PdSe + 7 Re -> 2 Re3Pd + ReSe2
Formation energies (kcal/mol): PdSe -17.9; Re 0.0; Re3Pd -5.6; ReSe2 -31.0.
ΔE = 2×(-5.6) + 1×(-31.0) − 2×(-17.9) − 7×(0.0) ≈ -6 ± 10 kcal/mol

Gd2Te3 + 3 Eu -> 2 Gd + 3 EuTe
Formation energies (kcal/mol): Gd2Te3 -189.0; Eu 0.0; Gd 0.0; EuTe -92.3.
ΔE = 2×(0.0) + 3×(-92.3) − 1×(-189.0) − 3×(0.0) ≈ -88 ± 7 kcal/mol

NbI5 + SiI4: no products of lower energy found

* * *

## Crystal structure (±0.03 eV/atom)

K2PdSe2
Space group Immm (No. 71), 10 atoms in the conventional cell
Cell: a = 3.728 Å, b = 7.341 Å, c = 9.569 Å
K ×4 at 0.5000 0.0000 0.6964
Pd ×2 at 0.5000 0.5000 0.5000
Se ×4 at 0.0000 0.7229 0.5000
Volume 130.9 Å³ per formula unit, formation energy -1.039 eV/atom

* * *

## Pd–Se compounds (±0.7 kcal/mol per atom of the compound)

| compound | Se per Pd | formation energy per Pd (kcal/mol) | formation energy per Se (kcal/mol) |
| --- | --- | --- | --- |
| Pd4Se | 0.25 | -6 | -23 |
| Pd7Se2 | 0.29 | -6 | -21 |
| Pd7Se4 | 0.57 | -11 | -19 |
| PdSe | 1.00 | -18 | -18 |
| PdSe2 | 2.00 | -23 | -11 |

7 Pd4Se + Se → 4 Pd7Se2: -10 ± 30 kcal/mol, or -10 per Se
Pd7Se2 + 2 Se -> Pd7Se4: -36 ± 10 kcal/mol, or -18 per Se
PdSe + Se -> PdSe2: -5 ± 3 kcal/mol, or -5 per Se

* * *

## Lowest-energy products of mixtures of solids, 0 K

PdSe + Cr2Se3: no products of lower energy found

Lu2Se3 + CaSe: no products of lower energy found

SbCl5 + TlCl3: no products of lower energy found

* * *

PdSe2 + 4 Cs -> Pd + 2 Cs2Se   -6.77 ± 0.3 eV
Sm2O3 + Ta: no products of lower energy found
Y2S3 + Bi: no products of lower energy found
MnS + MoS2: no products of lower energy found